Relaxed crystal structures (calculated, ±0.05 eV per atom)

LiAl
Space group I4/mmm (No. 139), 24 atoms in the conventional cell
Cell: a = 9.075 Å, c = 5.667 Å
Li ×4 at 0.0000 0.5000 0.2500
Li ×8 at 0.8072 0.1928 0.0000
Al ×8 at 0.7303 0.5000 0.0000
Al ×4 at 0.5000 0.5000 0.2757
Volume 38.9 Å³ per formula unit, formation energy -0.09 eV per formula unit

Li3Al
Space group I4/mmm (No. 139), 8 atoms in the conventional cell
Cell: a = 3.937 Å, c = 8.734 Å
Li ×4 at 0.0000 0.5000 0.2500
Li ×2 at 0.0000 0.0000 0.5000
Al ×2 at 0.0000 0.0000 0.0000
Volume 67.7 Å³ per formula unit, formation energy -0.30 eV per formula unit
Same arrangement of atoms: K3Ba, NaSc3

Li9Al4
Space group C2/m (No. 12), 26 atoms in the conventional cell
Cell: a = 18.716 Å, b = 4.460 Å, c = 5.364 Å, β = 105.39 °
Li ×4 at 0.2672 0.5000 0.6595
Li ×4 at 0.1917 0.5000 0.0265
Li ×4 at 0.4564 0.0000 0.1744
Li ×2 at 0.0000 0.0000 0.5000
Li ×4 at 0.0851 0.0000 0.1390
Al ×4 at 0.3855 0.0000 0.5667
Al ×4 at 0.3490 0.5000 0.2846
Volume 215.8 Å³ per formula unit, formation energy -2.04 eV per formula unit